# Crystal structures (computed, ±0.03 eV per atom)

### CdMn2TeO6
Space group P1 (No. 1), 20 atoms in the conventional cell
Cell: a = 6.259 Å, b = 6.286 Å, c = 6.301 Å, α = 90.53 °, β = 90.23 °, γ = 90.89 °
Mn ×1 at 0.7475 0.5609 0.0510; neighbours 6 O at 2.13–2.33 Å
Mn ×1 at 0.4366 0.9503 0.2506; neighbours 6 O at 2.11–2.47 Å
Mn ×1 at 0.9471 0.2524 0.4366; neighbours 6 O at 2.11–2.36 Å
Mn ×1 at 0.2514 0.4384 0.9467; neighbours 6 O at 2.10–2.38 Å
Cd ×1 at 0.5602 0.0480 0.7493; neighbours 6 O at 2.18–2.50 Å
Cd ×1 at 0.0491 0.7468 0.5646; neighbours 6 O at 2.19–2.39 Å
Te ×1 at 0.4984 0.4950 0.4934; neighbours 6 O at 1.92 Å
Te ×1 at 0.9994 0.0037 0.0058; neighbours 6 O at 1.91 Å
O ×1 at 0.4295 0.7868 0.5496; neighbours 1 Te at 1.92 Å, 1 Mn at 2.15 Å, 2 Cd at 2.20–2.39 Å
O ×1 at 0.7896 0.5587 0.4180; neighbours 1 Te at 1.92 Å, 2 Mn at 2.18–2.33 Å, 1 Cd at 2.19 Å
O ×1 at 0.5668 0.4439 0.7867; neighbours 1 Te at 1.93 Å, 2 Mn at 2.13–2.22 Å, 1 Cd at 2.50 Å
O ×1 at 0.5722 0.2055 0.4280; neighbours 1 Te at 1.93 Å, 2 Mn at 2.11–2.36 Å, 1 Cd at 2.26 Å
O ×1 at 0.2099 0.4205 0.5715; neighbours 1 Te at 1.93 Å, 2 Mn at 2.11–2.38 Å, 1 Cd at 2.30 Å
O ×1 at 0.4315 0.5593 0.2030; neighbours 1 Te at 1.92 Å, 3 Mn at 2.10–2.47 Å
O ×1 at 0.9239 0.0529 0.7152; neighbours 1 Te at 1.92 Å, 1 Mn at 2.17 Å, 2 Cd at 2.29 Å
O ×1 at 0.0492 0.7110 0.9309; neighbours 1 Te at 1.93 Å, 2 Mn at 2.15–2.24 Å, 1 Cd at 2.32 Å
O ×1 at 0.7100 0.9117 0.0556; neighbours 1 Te at 1.92 Å, 2 Mn at 2.13–2.22 Å, 1 Cd at 2.32 Å
O ×1 at 0.0842 0.9690 0.2955; neighbours 1 Te at 1.91 Å, 2 Mn at 2.17–2.23 Å, 1 Cd at 2.22 Å
O ×1 at 0.9513 0.2952 0.0820; neighbours 1 Te at 1.92 Å, 3 Mn at 2.13–2.25 Å
O ×1 at 0.2921 0.0900 0.9659; neighbours 1 Te at 1.92 Å, 1 Cd at 2.18 Å, 2 Mn at 2.20 Å
Volume 123.9 Å³ per formula unit, formation energy -16.88 eV per formula unit

---

### BaMo3O10
Space group P2_1/c (No. 14), 56 atoms in the conventional cell
Cell: a = 6.900 Å, b = 7.577 Å, c = 14.947 Å, β = 106.60 °
Ba ×4 at 0.3119 0.8745 0.1836; neighbours 12 O at 2.66–3.54 Å
Mo ×4 at 0.1512 0.3715 0.0836; neighbours 6 O at 1.71–2.35 Å
Mo ×4 at 0.8257 0.8522 0.6346; neighbours 6 O at 1.72–2.16 Å
Mo ×4 at 0.2219 0.8623 0.8999; neighbours 6 O at 1.70–2.38 Å
O ×4 at 0.6924 0.8852 0.3052; neighbours 1 Mo at 1.71 Å, 1 Ba at 2.73 Å
O ×4 at 0.3160 0.3666 0.0117; neighbours 2 Mo at 1.77–2.13 Å
O ×4 at 0.9349 0.3852 0.9306; neighbours 3 Mo at 1.93–2.35 Å, 1 Ba at 2.83 Å
O ×4 at 0.3991 0.3853 0.8392; neighbours 1 Mo at 1.72 Å, 2 Ba at 2.88 Å
O ×4 at 0.0667 0.3621 0.5818; neighbours 2 Mo at 1.86–2.09 Å, 1 Ba at 2.77 Å
O ×4 at 0.6391 0.3714 0.4863; neighbours 1 Mo at 1.70 Å, 1 Ba at 2.66 Å
O ×4 at 0.5986 0.3580 0.6609; neighbours 1 Mo at 1.73 Å, 2 Ba at 2.84–2.92 Å
O ×4 at 0.8433 0.8851 0.1191; neighbours 2 Mo at 1.82–1.97 Å, 1 Ba at 3.10 Å
O ×4 at 0.1393 0.8793 0.3848; neighbours 3 Mo at 1.91–2.19 Å, 1 Ba at 3.54 Å
O ×4 at 0.0035 0.6319 0.2443; neighbours 2 Mo at 1.75–2.38 Å, 2 Ba at 3.14–3.32 Å
Volume 187.2 Å³ per formula unit, formation energy -31.92 eV per formula unit